## Crystal structures (calculated, machine-learned potential, ±0.03 eV per atom)

### Ti2CrTe4
Space group Cm (No. 8), 14 atoms in the conventional cell
Cell: a = 14.132 Å, b = 3.862 Å, c = 6.973 Å, β = 118.89 °
Ti ×2 at 0.0045 0.0000 0.0046
Ti ×2 at 0.2468 0.0000 0.2806
Cr ×2 at 0.2486 0.5000 0.7146
Te ×2 at 0.3870 0.5000 0.5498
Te ×2 at 0.1111 0.0000 0.4561
Te ×2 at 0.1337 0.5000 0.9568
Te ×2 at 0.3684 0.0000 0.0374
Volume 166.6 Å³ per formula unit, formation energy -4.64 eV per formula unit

### Ti2CrTe4
Space group C2/m (No. 12), 14 atoms in the conventional cell
Cell: a = 14.289 Å, b = 3.786 Å, c = 6.817 Å, β = 116.91 °
Ti ×4 at 0.7471 0.0000 0.2040
Cr ×2 at 0.5000 0.5000 0.5000
Te ×4 at 0.8928 0.0000 0.0516
Te ×4 at 0.6336 0.0000 0.4666
Volume 164.4 Å³ per formula unit, formation energy -4.86 eV per formula unit

### V2CrTe4
Space group Cm (No. 8), 14 atoms in the conventional cell
Cell: a = 13.886 Å, b = 3.887 Å, c = 6.828 Å, β = 118.23 °
V ×2 at 0.2462 0.5000 0.7181
V ×2 at 0.4980 0.5000 0.0005
Cr ×2 at 0.2547 0.0000 0.2819
Te ×2 at 0.1145 0.0000 0.4522
Te ×2 at 0.3873 0.5000 0.5443
Te ×2 at 0.3661 0.0000 0.0344
Te ×2 at 0.1335 0.5000 0.9687
Volume 162.4 Å³ per formula unit, formation energy -2.91 eV per formula unit

## Crystal structure

V2CrTe4
Space group C2/m (No. 12), 14 atoms in the conventional cell
Cell: a = 13.922 Å, b = 3.818 Å, c = 6.732 Å, β = 117.28 °
V ×4 at 0.7453 0.0000 0.2014
Cr ×2 at 0.5000 0.5000 0.5000
Te ×4 at 0.8919 0.0000 0.0487
Te ×4 at 0.6356 0.0000 0.4701
Volume 159.0 Å³ per formula unit, formation energy -2.94 eV per formula unit